Relaxed crystal structure (calculated, ±3 kJ/mol per atom)

### K8HfMo6O24
Space group P2_1/c (No. 14), 78 atoms in the conventional cell
Cell: a = 10.156 Å, b = 11.732 Å, c = 12.977 Å, β = 118.87 °
K ×4 at 0.6439 0.5753 0.8885; neighbours 9 O at 2.64–3.44 Å
K ×4 at 0.1855 0.2042 0.2900; neighbours 8 O at 2.57–3.33 Å
K ×4 at 0.8333 0.4416 0.7127; neighbours 7 O at 2.60–3.04 Å
K ×4 at 0.3977 0.7180 0.5777; neighbours 8 O at 2.59–3.42 Å
Hf ×2 at 0.0000 0.0000 0.0000; neighbours 6 O at 2.05–2.09 Å
Mo ×4 at 0.6120 0.6080 0.4014; neighbours 4 O at 1.75–1.84 Å
Mo ×4 at 0.2349 0.8978 0.2988; neighbours 4 O at 1.73–1.85 Å
Mo ×4 at 0.9800 0.3237 0.0047; neighbours 4 O at 1.74–1.83 Å
O ×4 at 0.6021 0.7063 0.4989; neighbours 1 Mo at 1.75 Å, 3 K at 2.72–3.06 Å
O ×4 at 0.4577 0.9843 0.8474; neighbours 1 Mo at 1.75 Å, 3 K at 2.71–3.04 Å
O ×4 at 0.9325 0.6520 0.0802; neighbours 1 Mo at 1.74 Å, 3 K at 2.57–2.92 Å
O ×4 at 0.6155 0.8171 0.7864; neighbours 1 Mo at 1.75 Å, 3 K at 2.66–3.09 Å
O ×4 at 0.9223 0.4764 0.3212; neighbours 1 Mo at 1.85 Å, 1 Hf at 2.08 Å, 2 K at 2.89–2.98 Å
O ×4 at 0.2158 0.0228 0.0207; neighbours 1 Mo at 1.84 Å, 1 Hf at 2.09 Å, 2 K at 2.98–3.26 Å
O ×4 at 0.8238 0.2213 0.6516; neighbours 1 Mo at 1.76 Å, 3 K at 2.69–3.33 Å
O ×4 at 0.3587 0.8534 0.2503; neighbours 1 Mo at 1.74 Å, 2 K at 2.59–2.70 Å
O ×4 at 0.0933 0.3878 0.1416; neighbours 1 Mo at 1.75 Å, 3 K at 2.60–2.91 Å
O ×4 at 0.6700 0.4940 0.0877; neighbours 1 Mo at 1.73 Å, 3 K at 2.64–3.44 Å
O ×4 at 0.2008 0.8796 0.5737; neighbours 1 Mo at 1.74 Å, 3 K at 2.69–3.04 Å
O ×4 at 0.9781 0.1695 0.0270; neighbours 1 Mo at 1.83 Å, 1 Hf at 2.05 Å, 2 K at 3.05–3.42 Å
Volume 677.1 Å³ per formula unit, formation energy -8733 kJ/mol